## Crystal structures (computed, machine-learned potential, ±0.05 eV/atom)

ZnCoF5
Space group P-1 (No. 2), 14 atoms in the conventional cell
Cell: a = 5.126 Å, b = 5.277 Å, c = 7.192 Å, α = 109.63 °, β = 96.49 °, γ = 108.09 °
Zn ×2 at 0.9667 0.7389 0.7661; neighbours 6 F at 1.96–2.21 Å
Co ×1 at 0.5000 0.0000 0.5000; neighbours 6 F at 1.82–1.99 Å
Co ×1 at 0.5000 0.5000 0.0000; neighbours 6 F at 1.83–1.97 Å
F ×2 at 0.3885 0.6318 0.2583; neighbours 2 Co at 1.97–1.99 Å, 1 Zn at 2.16 Å
F ×2 at 0.7743 0.4119 0.1213; neighbours 1 Co at 1.83 Å, 1 Zn at 1.97 Å
F ×2 at 0.3164 0.1403 0.3520; neighbours 1 Co at 1.82 Å, 1 Zn at 1.97 Å
F ×2 at 0.8423 0.2109 0.4475; neighbours 1 Co at 1.92 Å, 1 Zn at 1.96 Å
F ×2 at 0.7874 0.8545 0.0336; neighbours 1 Co at 1.91 Å, 2 Zn at 2.03–2.21 Å
Volume 84.5 Å³ per formula unit, formation energy -2.274 eV/atom

---

CoZr3F6
Space group P1 (No. 1), 10 atoms in the conventional cell
Cell: a = 5.349 Å, b = 5.373 Å, c = 5.375 Å, α = 99.33 °, β = 98.67 °, γ = 98.52 °
Zr ×1 at 0.9976 0.4724 0.0020; neighbours 4 F at 2.09–2.11 Å
Zr ×1 at 0.5242 0.9990 0.0069; neighbours 4 F at 2.09–2.11 Å
Zr ×1 at 0.0069 0.0020 0.4728; neighbours 4 F at 2.08–2.12 Å
Co ×1 at 0.9916 0.0196 0.0186
F ×1 at 0.6105 0.8799 0.3573; neighbours 2 Zr at 2.09 Å
F ×1 at 0.3883 0.1103 0.6605; neighbours 2 Zr at 2.09–2.11 Å
F ×1 at 0.3357 0.6209 0.8793; neighbours 2 Zr at 2.09–2.11 Å
F ×1 at 0.6379 0.3980 0.1093; neighbours 2 Zr at 2.09 Å
F ×1 at 0.1215 0.6484 0.3870; neighbours 2 Zr at 2.08 Å
F ×1 at 0.8859 0.3495 0.6062; neighbours 2 Zr at 2.09–2.12 Å
Volume 148.3 Å³ per formula unit, formation energy -2.676 eV/atom

---

CoZrF6
Space group Fm-3m (No. 225), 32 atoms in the conventional cell
Cell: a = 8.046 Å
Zr ×4 at 0.5000 0.0000 0.0000; neighbours 6 F at 2.00 Å
Co ×4 at 0.5000 0.0000 0.5000; neighbours 6 F at 2.02 Å
F ×24 at 0.5000 0.0000 0.7512; neighbours 1 Zr at 2.00 Å, 1 Co at 2.02 Å
Volume 130.2 Å³ per formula unit, formation energy -3.340 eV/atom

---

CoZr3F6
Space group P1 (No. 1), 10 atoms in the conventional cell
Cell: a = 5.293 Å, b = 5.961 Å, c = 6.108 Å, α = 62.04 °, β = 75.41 °, γ = 64.60 °
Zr ×1 at 0.9475 0.2113 0.5112; neighbours 5 F at 2.09–2.29 Å
Zr ×1 at 0.7124 0.3669 0.9834; neighbours 4 F at 2.06–2.24 Å
Zr ×1 at 0.3788 0.9785 0.9998; neighbours 4 F at 2.10–2.30 Å
Co ×1 at 0.8831 0.9248 0.9099; neighbours 1 F at 2.09 Å
F ×1 at 0.3039 0.2081 0.6177; neighbours 2 Zr at 2.12–2.14 Å
F ×1 at 0.5757 0.5322 0.2737; neighbours 3 Zr at 2.24–2.30 Å
F ×1 at 0.7827 0.5458 0.6028; neighbours 2 Zr at 2.06–2.09 Å
F ×1 at 0.3045 0.9702 0.3570; neighbours 2 Zr at 2.10–2.14 Å
F ×1 at 0.7970 0.0602 0.3379; neighbours 2 Zr at 2.08–2.12 Å
F ×1 at 0.3145 0.7019 0.9066; neighbours 1 Co at 2.09 Å, 2 Zr at 2.15 Å
Volume 153.5 Å³ per formula unit, formation energy -2.518 eV/atom

---

FeCo
Space group Cmmm (No. 65), 4 atoms in the conventional cell
Cell: a = 2.823 Å, b = 4.023 Å, c = 3.991 Å
Fe ×2 at 0.5000 0.0000 0.0000; neighbours 8 Co at 2.44–2.83 Å, 6 Fe at 2.46–2.82 Å
Co ×2 at 0.5000 0.5000 0.5000; neighbours 8 Fe at 2.44–2.83 Å, 6 Co at 2.46–2.82 Å
Volume 22.7 Å³ per formula unit, formation energy -0.050 eV/atom

---

Fe11Co5
Space group P4/mmm (No. 123), 16 atoms in the conventional cell
Cell: a = 5.679 Å, c = 5.672 Å
Fe ×8 at 0.2495 0.2495 0.2496; neighbours 5 Co at 2.45 Å, 9 Fe at 2.46–2.85 Å
Fe ×1 at 0.5000 0.5000 0.0000; neighbours 10 Fe at 2.46–2.84 Å, 4 Co at 2.84 Å
Fe ×1 at 0.5000 0.5000 0.5000; neighbours 10 Fe at 2.46–2.84 Å, 4 Co at 2.84 Å
Fe ×1 at 0.0000 0.0000 0.5000; neighbours 8 Fe at 2.46 Å, 6 Co at 2.84 Å
Co ×2 at 0.5000 0.0000 0.0000; neighbours 10 Fe at 2.46–2.84 Å, 4 Co at 2.84 Å
Co ×2 at 0.0000 0.5000 0.5000; neighbours 12 Fe at 2.46–2.84 Å, 2 Co at 2.84 Å
Co ×1 at 0.0000 0.0000 0.0000; neighbours 10 Fe at 2.45–2.84 Å, 4 Co at 2.84 Å
Volume 182.9 Å³ per formula unit, formation energy -0.081 eV/atom